Ternary oxides from In2O3 and oxides of the alkali metals (computed, from a machine-learned potential, ±4 kcal/mol)

- Li: reaction 5 Li2O + In2O3 → 2 Li5InO4, energy per formula unit of product 5 kcal/mol, change in volume 10.4 %
- Na: reaction 5 Na2O + In2O3 → 2 Na5InO4, energy per formula unit of product -20 kcal/mol, change in volume 10.2 %
- K: reaction 5 K2O + In2O3 → 2 K5InO4, energy per formula unit of product -33 kcal/mol, change in volume -1.7 %

Ternary fluorides from KF and fluorides of the 3d metals (±0.07 eV)

Sc: reaction ScF3 + 3 KF -> K3ScF6; energy per formula unit of product -0.50 eV; change in volume 0.7 %. Cr: reaction CrF3 + 3 KF -> K3CrF6; energy per formula unit of product -1.12 eV; change in volume 3.8 %. Fe: reaction FeF3 + 3 KF -> K3FeF6; energy per formula unit of product -0.92 eV; change in volume 3.5 %. Co: reaction CoF3 + 3 KF -> K3CoF6; energy per formula unit of product -1.17 eV; change in volume -1.9 %.

Ternary fluorides from KF and fluorides of the 4d metals (±1.7 kcal/mol)

element,reaction,reaction energy per formula unit formed (kcal/mol)
Y,YF3 + 3 KF ⟶ K3YF6,-6
Ru,RuF3 + 3 KF ⟶ K3RuF6,-23
Rh,RhF3 + 3 KF ⟶ K3RhF6,-26